# Lowest-energy products of mixtures of solids, 0 K (computed, machine-learned potential)

2 BI3 + 3 Eu → 2 B + 3 EuI2   -16.51 ± 0.2 eV
PbTe + Eu → Pb + EuTe   -3.30 ± 0.12 eV


NaBr + BaBr2: no products of lower energy found
RuF4 + 2 SnF2 -> Ru + 2 SnF4   -333 ± 20 kJ/mol
HgF2 + Mg -> Hg + MgF2   -681 ± 8 kJ/mol
3 PuF4 + 4 Y -> 3 Pu + 4 YF3   -1439 ± 40 kJ/mol
TlI + NdI3: no products of lower energy found
AsBr3 + 3 Ag -> As + 3 AgBr   -95 ± 13 kJ/mol


Y2O3 + Eu2O3: no products of lower energy found
3 TaI5 + 5 Sc -> 3 Ta + 5 ScI3   -389 ± 10 kcal/mol
2 EuCl2 + 2 PbCl4 -> Cl2 + 2 EuCl3 + 2 PbCl2   -55 ± 7 kcal/mol


Ge3N4 + ErN: no products of lower energy found

12 H2Se + 4 Tb2Se3 = 12 H2 + 9 Se + Tb8Se15
Formation energies (eV): H2Se 0.010; Tb2Se3 -10.827; H2 0.000; Se 0.000; Tb8Se15 -44.322.
ΔE = 12×(0.000) + 9×(0.000) + 1×(-44.322) − 12×(0.010) − 4×(-10.827) ≈ -1.13 ± 2 eV

PbO2 + 2 PdO = Pd2PbO4
Formation energies (eV): PbO2 -2.815; PdO -1.170; Pd2PbO4 -5.357.
ΔE = 1×(-5.357) − 1×(-2.815) − 2×(-1.170) ≈ -0.20 ± 0.12 eV

Np2Se5 + As2Se3: no products of lower energy found

ZnF2 + NaF = NaZnF3
Formation energies (eV): ZnF2 -8.01; NaF -5.97; NaZnF3 -14.12.
ΔE = 1×(-14.12) − 1×(-8.01) − 1×(-5.97) = -0.14 ± 0.04 eV

3 CdS + 2 Dy = 3 Cd + Dy2S3
Formation energies (eV): CdS -1.60; Dy 0.00; Cd 0.00; Dy2S3 -11.98.
ΔE = 3×(0.00) + 1×(-11.98) − 3×(-1.60) − 2×(0.00) = -7.18 ± 0.3 eV

BaI2 + Hg2I2: no products of lower energy found

9 ZrTe2 + 12 Sm = 12 SmTe + 2 Zr2Te + Zr5Te4
Formation energies (eV): ZrTe2 -3.0795; Sm 0.0000; SmTe -3.7848; Zr2Te -2.3773; Zr5Te4 -8.9779.
ΔE = 12×(-3.7848) + 2×(-2.3773) + 1×(-8.9779) − 9×(-3.0795) − 12×(0.0000) ≈ -31.43 ± 1.5 eV